Relaxed crystal structures (computed, machine-learned potential, ±0.05 eV/atom)

SrReN2
Space group Cmce (No. 64), 32 atoms in the conventional cell
Cell: a = 5.073 Å, b = 12.606 Å, c = 7.342 Å
Sr ×8 at 0.5000 0.1674 0.4119; neighbours 8 N at 2.51–3.30 Å
Re ×8 at 0.5000 0.0680 0.8423; neighbours 4 N at 1.88–2.09 Å
N ×8 at 0.0000 0.0935 0.4061; neighbours 2 Re at 1.88–2.09 Å, 4 Sr at 2.51–3.30 Å
N ×8 at 0.7500 0.1731 0.7500; neighbours 2 Re at 1.95 Å, 4 Sr at 2.66–2.79 Å
Volume 58.7 Å³ per formula unit, formation energy -0.435 eV/atom

Sr5Re2N6
Space group Cc (No. 9), 52 atoms in the conventional cell
Cell: a = 10.428 Å, b = 7.053 Å, c = 12.967 Å, β = 101.32 °
Sr ×4 at 0.5632 0.2220 0.9949; neighbours 6 N at 2.59–2.97 Å
Sr ×4 at 0.4495 0.2463 0.5040; neighbours 6 N at 2.54–3.21 Å
Sr ×4 at 0.1660 0.9147 0.7122; neighbours 5 N at 2.56–2.75 Å
Sr ×4 at 0.8449 0.8889 0.7829; neighbours 5 N at 2.51–2.74 Å
Sr ×4 at 0.5070 0.8713 0.7571; neighbours 5 N at 2.56–2.86 Å
Re ×4 at 0.7708 0.1109 0.5639; neighbours 3 N at 1.87–1.94 Å, 1 Re at 2.56 Å
Re ×4 at 0.2302 0.0908 0.9495; neighbours 4 N at 1.81–2.23 Å, 1 Re at 2.56 Å
N ×4 at 0.9439 0.0496 0.6228; neighbours 1 Re at 1.87 Å, 5 Sr at 2.56–2.86 Å
N ×4 at 0.0568 0.0372 0.8768; neighbours 1 Re at 1.91 Å, 5 Sr at 2.53–2.81 Å
N ×4 at 0.6467 0.0516 0.6462; neighbours 1 Re at 1.88 Å, 5 Sr at 2.58–2.83 Å
N ×4 at 0.3582 0.0445 0.8635; neighbours 1 Re at 1.93 Å, 5 Sr at 2.58–2.78 Å
N ×4 at 0.2648 0.0664 0.5619; neighbours 1 Re at 1.81 Å, 3 Sr at 2.54–2.61 Å
N ×4 at 0.6979 0.8986 0.9144; neighbours 2 Re at 1.94–2.23 Å, 4 Sr at 2.51–3.21 Å
Volume 233.8 Å³ per formula unit, formation energy -0.667 eV/atom

Sr4ReN4
Space group P2_12_12_1 (No. 19), 36 atoms in the conventional cell
Cell: a = 3.785 Å, b = 8.947 Å, c = 20.414 Å
Sr ×4 at 0.2048 0.3607 0.8491; neighbours 5 N at 2.55–3.15 Å
Sr ×4 at 0.7660 0.4256 0.4767; neighbours 5 N at 2.45–2.79 Å
Sr ×4 at 0.3034 0.6372 0.7542; neighbours 5 N at 2.63–2.72 Å
Sr ×4 at 0.2623 0.6016 0.1455; neighbours 7 N at 2.55–2.99 Å
Re ×4 at 0.2161 0.2926 0.0331; neighbours 1 N at 1.84 Å, 2 Re at 2.45 Å
N ×4 at 0.7881 0.8226 0.3780; neighbours 1 Re at 1.84 Å, 4 Sr at 2.55–2.72 Å
N ×4 at 0.2412 0.7543 0.9298; neighbours 1 N at 1.28 Å, 5 Sr at 2.45–2.81 Å
N ×4 at 0.7072 0.5712 0.2442; neighbours 7 Sr at 2.63–3.15 Å
N ×4 at 0.2425 0.6557 0.8841; neighbours 1 N at 1.28 Å, 6 Sr at 2.67–2.99 Å
Volume 172.9 Å³ per formula unit, formation energy -0.366 eV/atom